Crystal structures (calculated, from a machine-learned potential, ±1.2 kcal/mol per atom)

### ErNiAl2
Space group Cmcm (No. 63), 16 atoms in the conventional cell
Cell: a = 4.045 Å, b = 9.947 Å, c = 6.830 Å
Er ×4 at 0.5000 0.0634 0.2500; neighbours 5 Ni at 2.77–3.73 Å, 10 Al at 3.03–3.24 Å, 4 Er at 3.64–4.05 Å
Al ×8 at 0.5000 0.3469 0.4461; neighbours 3 Ni at 2.46–2.50 Å, 3 Al at 2.68–2.89 Å, 5 Er at 3.03–3.24 Å
Ni ×4 at 0.0000 0.2853 0.2500; neighbours 6 Al at 2.46–2.50 Å, 5 Er at 2.77–3.73 Å
Volume 68.7 Å³ per formula unit, formation energy -62 kcal/mol

### ErNiAl
Space group Amm2 (No. 38), 24 atoms in the conventional cell
Cell: a = 8.505 Å, b = 5.344 Å, c = 9.044 Å
Er ×4 at 0.6822 0.5000 0.1723; neighbours 7 Ni at 2.92–3.18 Å, 5 Al at 3.10–3.12 Å, 4 Er at 3.10–3.21 Å
Er ×4 at 0.7920 0.5000 0.8404; neighbours 5 Ni at 2.89–3.07 Å, 7 Al at 3.06–3.20 Å, 4 Er at 3.14–3.54 Å
Al ×2 at 0.5000 0.5000 0.6419; neighbours 6 Ni at 2.52–2.73 Å, 6 Er at 3.06–3.10 Å
Al ×4 at 0.0000 0.2475 0.0879; neighbours 2 Ni at 2.55 Å, 4 Al at 2.61–2.70 Å, 6 Er at 3.12–3.18 Å
Al ×2 at 0.0000 0.5000 0.3391; neighbours 2 Ni at 2.54 Å, 4 Al at 2.61–2.64 Å, 6 Er at 3.10–3.20 Å
Ni ×4 at 0.7596 0.5000 0.5054; neighbours 4 Al at 2.53–2.55 Å, 2 Ni at 2.73 Å, 6 Er at 3.04–3.14 Å
Ni ×4 at 0.5000 0.7534 0.9041; neighbours 2 Al at 2.52–2.73 Å, 4 Ni at 2.64–2.73 Å, 6 Er at 2.89–3.18 Å
Volume 51.4 Å³ per formula unit, formation energy -38 kcal/mol

### ErNiAl
Space group Amm2 (No. 38), 24 atoms in the conventional cell
Cell: a = 8.406 Å, b = 5.333 Å, c = 9.125 Å
Er ×4 at 0.7961 0.5000 0.1667; neighbours 5 Ni at 2.91–3.17 Å, 7 Al at 3.09–3.16 Å, 4 Er at 3.22–3.43 Å
Er ×4 at 0.6770 0.5000 0.8313; neighbours 4 Er at 2.98–3.22 Å, 7 Ni at 3.02–3.10 Å, 5 Al at 3.03–3.14 Å
Al ×4 at 0.7376 0.5000 0.5039; neighbours 4 Ni at 2.52–2.66 Å, 2 Al at 2.72 Å, 6 Er at 3.03–3.14 Å
Al ×4 at 0.0000 0.2548 0.9129; neighbours 2 Ni at 2.60–2.69 Å, 4 Al at 2.62–2.72 Å, 6 Er at 3.10–3.16 Å
Ni ×2 at 0.0000 0.5000 0.6667; neighbours 6 Al at 2.60–2.69 Å, 6 Er at 3.10–3.17 Å
Ni ×4 at 0.5000 0.7464 0.0849; neighbours 2 Al at 2.52 Å, 4 Ni at 2.62–2.71 Å, 6 Er at 2.91–3.05 Å
Ni ×2 at 0.5000 0.5000 0.3339; neighbours 2 Al at 2.53 Å, 4 Ni at 2.62–2.66 Å, 6 Er at 2.92–3.05 Å
Volume 51.1 Å³ per formula unit, formation energy -39 kcal/mol


Polymorphs of Er3AlC (±0.8 kcal/mol)

1) Cm, 109.9 Å³ per formula unit, relative energy 18.8 kcal/mol
   Er: 2 C at 2.44 Å, 3 Al at 3.07–3.77 Å, 10 Er at 3.33–3.85 Å
   Er: 1 C at 2.32 Å, 2 Al at 3.07 Å, 10 Er at 3.33–4.29 Å
   Er: 2 C at 2.42 Å, 4 Al at 3.19–3.40 Å, 10 Er at 3.36–4.29 Å
   Al: 1 C at 2.03 Å, 9 Er at 3.07–3.77 Å
   C: 1 Al at 2.03 Å, 5 Er at 2.32–2.44 Å

2) Pm-3m, 110.3 Å³ per formula unit, relative energy 0.0 kcal/mol
   Er: 2 C at 2.40 Å, 8 Er at 3.39 Å, 4 Al at 3.39 Å
   Al: 12 Er at 3.39 Å
   C: 6 Er at 2.40 Å


Polymorphs of ErAl3 (±0.6 kcal/mol)

1) R-3m, 74.2 Å³ per formula unit, relative energy 0.5 kcal/mol
   Er: 12 Al at 3.00–3.02 Å, 8 Er at 4.20–4.70 Å
   Er: 12 Al at 2.98–3.00 Å, 7 Er at 4.17–4.70 Å
   Er: 12 Al at 2.94–3.00 Å, 6 Er at 4.17–4.20 Å
   Al: 8 Al at 2.92–3.02 Å, 4 Er at 2.96–3.00 Å
   Al: 6 Al at 2.75–2.92 Å, 4 Er at 3.00–3.02 Å
   Al: 8 Al at 2.89–3.00 Å, 4 Er at 2.94–3.00 Å

2) Pm-3m, 74.0 Å³ per formula unit, relative energy 0.0 kcal/mol
   Er: 12 Al at 2.97 Å, 6 Er at 4.20 Å
   Al: 4 Er at 2.97 Å, 8 Al at 2.97 Å

3) P6_3/mmc, 75.0 Å³ per formula unit, relative energy 1.6 kcal/mol
   Er: 12 Al at 3.02–3.07 Å, 8 Er at 4.22–4.63 Å
   Al: 6 Al at 2.76–2.81 Å, 4 Er at 3.02–3.07 Å


ErG4Al8, G = Cr, Mn, Fe and Cu, space group I4/mmm (No. 139) (±5 kJ/mol per atom)

ErCr4Al8: a 8.896 Å; c 5.070 Å; volume per formula unit 200.6 Å³; shortest distance from G 2.53 Å; formation energy −279 kJ/mol. ErMn4Al8: a 8.783 Å; c 5.181 Å; volume per formula unit 199.8 Å³; shortest distance from G 2.56 Å; formation energy −426 kJ/mol. ErFe4Al8: a 8.678 Å; c 5.010 Å; volume per formula unit 188.6 Å³; shortest distance from G 2.50 Å; formation energy −492 kJ/mol. ErCu4Al8: a 8.739 Å; c 5.109 Å; volume per formula unit 195.1 Å³; shortest distance from G 2.55 Å; formation energy −390 kJ/mol.


Polymorphs of ErAlO3 (±7 meV/atom)

a) P6_3/mmc, 57.5 Å³ per formula unit, relative energy 115 meV/atom; a = 3.424 Å, c = 11.327 Å
   Er (0.000, 0.000, 0.500): 8 O at 2.23–2.83 Å
   Al (0.667, 0.333, 0.750): 5 O at 1.80–1.98 Å
   O (0.667, 0.333, 0.591): 1 Al at 1.80 Å, 3 Er at 2.23 Å
   O (0.000, 0.000, 0.750): 3 Al at 1.98 Å, 2 Er at 2.83 Å

b) Pm-3m, 48.8 Å³ per formula unit, relative energy 148 meV/atom; a = 3.655 Å
   Er (0.000, 0.000, 0.000): 12 O at 2.58 Å
   Al (0.500, 0.500, 0.500): 6 O at 1.83 Å
   O (0.500, 0.500, 0.000): 2 Al at 1.83 Å, 4 Er at 2.58 Å

c) Pnma, 49.9 Å³ per formula unit, relative energy 0 meV/atom; a = 5.312 Å, b = 7.320 Å, c = 5.135 Å
   Er (0.443, 0.750, 0.013): 10 O at 2.23–3.13 Å
   Al (0.000, 0.000, 0.000): 6 O at 1.89–1.92 Å
   O (0.976, 0.250, 0.087): 2 Al at 1.89 Å, 4 Er at 2.23–3.13 Å
   O (0.704, 0.546, 0.203): 2 Al at 1.90–1.92 Å, 3 Er at 2.26–2.56 Å


Crystal structures (±0.05 eV per atom)

### Er5Ga2As
Space group Amm2 (No. 38), 32 atoms in the conventional cell
Cell: a = 6.304 Å, b = 14.530 Å, c = 8.373 Å
Er ×8 at 0.2524 0.3326 0.9993
Er ×4 at 0.0000 0.3789 0.6242
Er ×2 at 0.0000 0.0000 0.7584
Er ×4 at 0.5000 0.1211 0.8774
Er ×2 at 0.5000 0.0000 0.2394
Ga ×2 at 0.0000 0.0000 0.4016
Ga ×4 at 0.5000 0.3017 0.6968
Ga ×2 at 0.5000 0.0000 0.5991
As ×4 at 0.0000 0.1960 0.8037
Volume 191.7 Å³ per formula unit, formation energy -6.51 eV per formula unit

---

### ErNiAs
Space group P-6m2 (No. 187), 3 atoms in the conventional cell
Cell: a = 4.008 Å, c = 3.797 Å
Er ×1 at 0.6667 0.3333 0.5000
Ni ×1 at 0.0000 0.0000 0.0000
As ×1 at 0.3333 0.6667 0.0000
Volume 52.8 Å³ per formula unit, formation energy -3.53 eV per formula unit
Same arrangement of atoms: YZnSi, CeAlGa, GdZnSi, NdFeGe

---

### ErNi4As2
Space group P4_2/mnm (No. 136), 14 atoms in the conventional cell
Cell: a = 7.188 Å, c = 3.731 Å
Er ×2 at 0.0000 0.0000 0.5000
Ni ×8 at 0.3449 0.0881 0.0000
As ×4 at 0.2177 0.7823 0.0000
Volume 96.4 Å³ per formula unit, formation energy -5.07 eV per formula unit
Same arrangement of atoms: HfNi4As2, DyNi4As2, ZrFe4P2, TmNi4P2

---

### Er2Ni12As7
Space group P-6 (No. 174), 21 atoms in the conventional cell
Cell: a = 9.326 Å, c = 3.762 Å
Er ×1 at 0.3333 0.6667 0.5000
Er ×1 at 0.0000 0.0000 0.0000
Ni ×3 at 0.1042 0.3900 0.0000
Ni ×3 at 0.8197 0.6128 0.0000
Ni ×3 at 0.0456 0.7609 0.5000
Ni ×3 at 0.8795 0.4292 0.5000
As ×1 at 0.6667 0.3333 0.0000
As ×3 at 0.0731 0.6205 0.0000
As ×3 at 0.7798 0.7425 0.5000
Volume 283.3 Å³ per formula unit, formation energy -13.31 eV per formula unit
Same arrangement of atoms: Dy2Ni12P7, Mg2Co12P7, Er2Co12P7, Lu2Ni12As7